# Crystal structures (calculated, from a machine-learned potential, ±0.7 kcal/mol per atom)

### Li5BS4O16
Space group P2_1/c (No. 14), 104 atoms in the conventional cell
Cell: a = 7.990 Å, b = 10.061 Å, c = 15.139 Å, β = 106.76 °
Li ×4 at 0.0023 0.1651 0.4037; neighbours 4 O at 1.90–2.08 Å
Li ×4 at 0.1022 0.8139 0.2955; neighbours 4 O at 1.91–1.93 Å
Li ×4 at 0.1032 0.1203 0.1837; neighbours 5 O at 1.95–2.44 Å
Li ×4 at 0.3011 0.1322 0.0203; neighbours 4 O at 1.91–1.97 Å
Li ×4 at 0.6210 0.2923 0.0167; neighbours 4 O at 1.85–2.00 Å
B ×4 at 0.4808 0.4583 0.2422; neighbours 4 O at 1.46–1.47 Å
S ×4 at 0.1948 0.3800 0.1104; neighbours 4 O at 1.43–1.54 Å
S ×4 at 0.2386 0.6235 0.6221; neighbours 4 O at 1.44–1.54 Å
S ×4 at 0.3175 0.0500 0.3619; neighbours 4 O at 1.43–1.55 Å
S ×4 at 0.6896 0.0561 0.1380; neighbours 4 O at 1.44–1.53 Å
O ×4 at 0.1128 0.3136 0.1730; neighbours 1 S at 1.46 Å, 2 Li at 1.91–1.95 Å
O ×4 at 0.1792 0.2991 0.0283; neighbours 1 S at 1.46 Å, 2 Li at 1.96–2.04 Å
O ×4 at 0.1354 0.5137 0.0885; neighbours 1 S at 1.43 Å, 1 Li at 1.90 Å
O ×4 at 0.1203 0.8283 0.1729; neighbours 1 S at 1.46 Å, 2 Li at 1.91–2.08 Å
O ×4 at 0.2025 0.0163 0.0976; neighbours 1 S at 1.46 Å, 2 Li at 1.97–2.01 Å
O ×4 at 0.2285 0.7926 0.0439; neighbours 1 S at 1.44 Å, 1 Li at 1.91 Å
O ×4 at 0.4387 0.1149 0.4374; neighbours 1 S at 1.43 Å, 1 Li at 1.85 Å
O ×4 at 0.1526 0.1205 0.3249; neighbours 1 S at 1.46 Å, 2 Li at 1.97–2.06 Å
O ×4 at 0.7161 0.4119 0.1186; neighbours 1 S at 1.46 Å, 2 Li at 1.92 Å
O ×4 at 0.1484 0.6321 0.3361; neighbours 1 S at 1.46 Å, 2 Li at 1.93–1.95 Å
O ×4 at 0.2894 0.4277 0.3992; neighbours 1 S at 1.44 Å, 1 Li at 1.91 Å
O ×4 at 0.5495 0.1350 0.0777; neighbours 1 S at 1.46 Å, 2 Li at 1.92–2.00 Å
O ×4 at 0.3928 0.3809 0.1598; neighbours 1 B at 1.47 Å, 1 S at 1.54 Å
O ×4 at 0.5730 0.3647 0.3150; neighbours 1 B at 1.47 Å, 1 S at 1.54 Å
O ×4 at 0.3915 0.0503 0.2782; neighbours 1 B at 1.47 Å, 1 S at 1.55 Å, 1 Li at 2.44 Å
O ×4 at 0.6463 0.0388 0.2296; neighbours 1 B at 1.46 Å, 1 S at 1.53 Å
Volume 291.3 Å³ per formula unit, formation energy -1217 kcal/mol

---

### Li4B4Sb2SO16
Space group Fddd (No. 70), 216 atoms in the conventional cell, origin choice 2
Cell: a = 12.871 Å, b = 13.248 Å, c = 14.265 Å
Li ×16 at 0.6250 0.3270 0.1250; neighbours 6 O at 2.15–2.40 Å
Li ×16 at 0.4215 0.1250 0.1250; neighbours 4 O at 2.11–2.17 Å
B ×32 at 0.4730 0.2811 0.9563; neighbours 3 O at 1.37 Å
Sb ×16 at 0.7500 0.5000 0.2500; neighbours 6 O at 1.95–1.97 Å
S ×8 at 0.3750 0.8750 0.8750; neighbours 4 O at 1.48 Å
O ×32 at 0.9814 0.8561 0.0215; neighbours 1 B at 1.37 Å, 1 Sb at 1.95 Å, 1 Li at 2.40 Å
O ×32 at 0.3067 0.8085 0.9310; neighbours 1 S at 1.48 Å, 2 Li at 2.11–2.15 Å
O ×32 at 0.0386 0.7749 0.8812; neighbours 1 B at 1.37 Å, 1 Sb at 1.96 Å, 1 Li at 2.17 Å
O ×32 at 0.1440 0.9628 0.0323; neighbours 1 B at 1.37 Å, 1 Sb at 1.97 Å, 1 Li at 2.25 Å
Volume 304.0 Å³ per formula unit, formation energy -1351 kcal/mol

---

### Li6V2B4SO16
Space group Fd-3 (No. 203), 232 atoms in the conventional cell, origin choice 2
Cell: a = 13.140 Å
Li ×48 at 0.1250 0.1250 0.3462; neighbours 6 O at 2.06–2.38 Å
V ×16 at 0.7500 0.5000 0.7500; neighbours 6 O at 1.92 Å
B ×32 at 0.0323 0.7177 0.0323; neighbours 3 O at 1.37 Å
S ×8 at 0.1250 0.1250 0.1250; neighbours 4 O at 1.48 Å
O ×96 at 0.5361 0.9778 0.8599; neighbours 1 B at 1.37 Å, 1 V at 1.92 Å, 2 Li at 2.06–2.27 Å
O ×32 at 0.0600 0.0600 0.0600; neighbours 1 S at 1.48 Å, 3 Li at 2.38 Å
Volume 283.6 Å³ per formula unit, formation energy -1610 kcal/mol
Same arrangement of atoms: Na6Ni2C4SO16, Li6Ni2C4SO16, Na6V2B4SO16, Li6Mn2B4SO16

---

### Li2BSbO4
Space group P2_1/c (No. 14), 32 atoms in the conventional cell
Cell: a = 8.103 Å, b = 4.972 Å, c = 10.848 Å, β = 109.91 °
Li ×4 at 0.0259 0.1834 0.8163; neighbours 3 O at 1.89–1.92 Å
Li ×4 at 0.1936 0.3151 0.5885; neighbours 4 O at 1.89–2.05 Å
B ×4 at 0.1290 0.6703 0.9521; neighbours 3 O at 1.35–1.47 Å
Sb ×4 at 0.5320 0.3287 0.8754; neighbours 3 O at 1.97 Å
O ×4 at 0.0105 0.8139 0.8577; neighbours 1 B at 1.35 Å, 3 Li at 1.91–1.93 Å
O ×4 at 0.1764 0.4128 0.9452; neighbours 1 B at 1.35 Å, 2 Li at 1.89 Å
O ×4 at 0.2253 0.6960 0.5763; neighbours 1 B at 1.47 Å, 1 Li at 1.92 Å, 1 Sb at 1.97 Å
O ×4 at 0.4404 0.1845 0.6954; neighbours 2 Sb at 1.97 Å, 1 Li at 2.05 Å
Volume 102.7 Å³ per formula unit, formation energy -401 kcal/mol

---

### Li2B5SbO10
Space group P2_1/c (No. 14), 72 atoms in the conventional cell
Cell: a = 6.901 Å, b = 15.979 Å, c = 6.982 Å, β = 97.65 °
Li ×4 at 0.7301 0.8370 0.4848; neighbours 4 O at 1.97–2.12 Å
Li ×4 at 0.9048 0.0755 0.0614; neighbours 5 O at 1.89–2.36 Å
B ×4 at 0.7572 0.9791 0.3607; neighbours 3 O at 1.36–1.40 Å
B ×4 at 0.9420 0.2308 0.9789; neighbours 3 O at 1.36–1.40 Å
B ×4 at 0.8092 0.4874 0.2025; neighbours 3 O at 1.35–1.40 Å
B ×4 at 0.8342 0.3781 0.9648; neighbours 4 O at 1.44–1.50 Å
B ×4 at 0.4022 0.7371 0.0564; neighbours 3 O at 1.34–1.40 Å
Sb ×4 at 0.6562 0.8779 0.9659; neighbours 4 O at 1.97–2.18 Å
O ×4 at 0.0762 0.1691 0.0229; neighbours 1 B at 1.36 Å, 1 Li at 1.95 Å, 1 Sb at 1.99 Å
O ×4 at 0.6952 0.9156 0.2376; neighbours 1 B at 1.36 Å, 1 Sb at 1.97 Å, 1 Li at 2.12 Å
O ×4 at 0.9843 0.1875 0.4453; neighbours 2 B at 1.37–1.49 Å, 1 Li at 2.00 Å
O ×4 at 0.7351 0.5410 0.0515; neighbours 2 B at 1.40 Å, 1 Li at 2.00 Å
O ×4 at 0.8152 0.5120 0.3887; neighbours 1 B at 1.35 Å, 2 Li at 1.89–2.17 Å, 1 Sb at 2.18 Å
O ×4 at 0.5936 0.7600 0.0778; neighbours 1 B at 1.36 Å, 1 Li at 1.97 Å, 1 Sb at 2.11 Å
O ×4 at 0.8356 0.0539 0.3166; neighbours 2 B at 1.36–1.50 Å, 1 Li at 1.94 Å
O ×4 at 0.8780 0.4118 0.1575; neighbours 2 B at 1.35–1.44 Å
O ×4 at 0.7488 0.2046 0.9774; neighbours 2 B at 1.40 Å, 1 Li at 2.36 Å
O ×4 at 0.3613 0.6553 0.0653; neighbours 2 B at 1.34–1.44 Å
Volume 190.8 Å³ per formula unit, formation energy -1040 kcal/mol

---

### LiB2SbO6
Space group P2_1/c (No. 14), 40 atoms in the conventional cell
Cell: a = 5.049 Å, b = 8.967 Å, c = 10.889 Å, β = 108.62 °
Li ×4 at 0.9492 0.9545 0.1135; neighbours 5 O at 2.04–2.14 Å
B ×4 at 0.4611 0.3029 0.6079; neighbours 3 O at 1.36–1.39 Å, 1 Sb at 2.44 Å
B ×4 at 0.9830 0.6236 0.1380; neighbours 3 O at 1.36–1.38 Å
Sb ×4 at 0.0263 0.2952 0.1290; neighbours 6 O at 1.92–2.07 Å, 1 B at 2.44 Å
O ×4 at 0.8845 0.3633 0.9524; neighbours 1 B at 1.36 Å, 1 Sb at 1.92 Å
O ×4 at 0.2914 0.6549 0.4058; neighbours 1 B at 1.36 Å, 1 Sb at 1.98 Å, 1 Li at 2.14 Å
O ×4 at 0.7821 0.8882 0.9216; neighbours 1 B at 1.39 Å, 1 Sb at 2.07 Å, 2 Li at 2.08 Å
O ×4 at 0.0530 0.9886 0.3102; neighbours 1 B at 1.37 Å, 1 Sb at 1.94 Å, 1 Li at 2.06 Å
O ×4 at 0.4205 0.1632 0.6507; neighbours 1 B at 1.37 Å, 1 Sb at 1.96 Å
O ×4 at 0.1028 0.2503 0.3141; neighbours 1 B at 1.38 Å, 1 Sb at 1.97 Å, 1 Li at 2.04 Å
Volume 116.8 Å³ per formula unit, formation energy -513 kcal/mol

---

### Li3B2SbO6
Space group P2_1/c (No. 14), 48 atoms in the conventional cell
Cell: a = 5.059 Å, b = 8.219 Å, c = 12.654 Å, β = 113.43 °
Li ×4 at 0.6023 0.0231 0.7656; neighbours 5 O at 1.88–2.21 Å
Li ×4 at 0.7135 0.3030 0.9022; neighbours 4 O at 1.89–2.10 Å
Li ×4 at 0.2395 0.9788 0.4186; neighbours 4 O at 1.86–2.07 Å
B ×4 at 0.7274 0.6930 0.8973; neighbours 3 O at 1.37–1.41 Å
B ×4 at 0.1055 0.2660 0.3104; neighbours 3 O at 1.35–1.40 Å, 1 Sb at 2.66 Å
Sb ×4 at 0.2228 0.5664 0.3939; neighbours 5 O at 2.02–2.34 Å, 1 B at 2.66 Å
O ×4 at 0.6425 0.6529 0.6709; neighbours 1 B at 1.37 Å, 2 Li at 2.03–2.07 Å, 1 Sb at 2.20 Å
O ×4 at 0.9803 0.2983 0.0786; neighbours 1 B at 1.39 Å, 2 Li at 1.86–2.10 Å, 1 Sb at 2.26 Å
O ×4 at 0.3918 0.0485 0.5900; neighbours 1 B at 1.37 Å, 4 Li at 1.92–2.10 Å
O ×4 at 0.0842 0.8402 0.1553; neighbours 1 B at 1.35 Å, 2 Li at 1.88 Å, 1 Sb at 2.34 Å
O ×4 at 0.9407 0.6061 0.2304; neighbours 1 B at 1.40 Å, 1 Sb at 2.02 Å, 2 Li at 2.03–2.21 Å
O ×4 at 0.4406 0.3343 0.6403; neighbours 1 B at 1.41 Å, 1 Li at 2.02 Å, 1 Sb at 2.08 Å
Volume 120.7 Å³ per formula unit, formation energy -636 kcal/mol

---

### Li3ScB2O6
Space group P2_1/c (No. 14), 24 atoms in the conventional cell
Cell: a = 4.747 Å, b = 5.908 Å, c = 9.353 Å, β = 119.74 °
Li ×4 at 0.1877 0.2505 0.7032; neighbours 4 O at 1.88–2.09 Å
Li ×2 at 0.5000 0.5000 0.5000; neighbours 4 O at 1.99–2.09 Å
Sc ×2 at 0.5000 0.5000 0.0000; neighbours 6 O at 2.08–2.11 Å
B ×4 at 0.1096 0.8066 0.1248; neighbours 3 O at 1.37 Å
O ×4 at 0.1291 0.5835 0.7597; neighbours 1 B at 1.38 Å, 2 Li at 1.97–2.09 Å, 1 Sc at 2.11 Å
O ×4 at 0.1928 0.2517 0.0034; neighbours 1 B at 1.38 Å, 2 Li at 1.88–2.09 Å, 1 Sc at 2.08 Å
O ×4 at 0.6214 0.2365 0.8893; neighbours 1 B at 1.37 Å, 2 Li at 1.93–1.99 Å, 1 Sc at 2.10 Å
Volume 113.9 Å³ per formula unit, formation energy -806 kcal/mol